Relaxed crystal structure (calculated, ±0.05 eV/atom)

SrMg6Al
Space group Pm (No. 6), 8 atoms in the conventional cell
Cell: a = 6.282 Å, b = 5.013 Å, c = 6.655 Å, β = 106.54 °
Sr ×1 at 0.6284 0.0000 0.4045; neighbours 2 Al at 3.17–3.39 Å, 11 Mg at 3.33–3.66 Å
Mg ×1 at 0.1701 0.0000 0.7984; neighbours 8 Mg at 3.07–3.36 Å, 1 Al at 3.21 Å, 1 Sr at 3.66 Å
Mg ×1 at 0.6853 0.0000 0.9174; neighbours 1 Al at 2.94 Å, 6 Mg at 3.11–3.36 Å, 2 Sr at 3.33–3.36 Å
Mg ×1 at 0.3339 0.5000 0.0895; neighbours 7 Mg at 3.16–3.34 Å, 2 Al at 3.25 Å, 2 Sr at 3.45 Å
Mg ×1 at 0.8699 0.5000 0.2114; neighbours 2 Al at 2.87 Å, 7 Mg at 3.19–3.44 Å, 2 Sr at 3.37 Å
Mg ×1 at 0.3333 0.5000 0.5909; neighbours 7 Mg at 3.17–3.34 Å, 2 Sr at 3.55 Å
Mg ×1 at 0.8766 0.5000 0.7296; neighbours 9 Mg at 3.07–3.44 Å, 2 Sr at 3.39 Å
Al ×1 at 0.1025 0.0000 0.2582; neighbours 6 Mg at 2.87–3.25 Å, 2 Sr at 3.17–3.39 Å
Volume 200.9 Å³ per formula unit, formation energy 0.023 eV/atom